# Reaction energies between solids at 0 K (computed, machine-learned potential)

3 MgBr2 + La2S3 -> 3 MgS + 2 LaBr3
Formation energies (eV): MgBr2 -5.306; La2S3 -12.452; MgS -3.491; LaBr3 -9.172.
ΔE = 3×(-3.491) + 2×(-9.172) − 3×(-5.306) − 1×(-12.452) ≈ -0.45 ± 0.3 eV

YCl3 + GdBr3 -> YBr3 + GdCl3
Formation energies (eV): YCl3 -10.55; GdBr3 -8.40; YBr3 -8.64; GdCl3 -10.53.
ΔE = 1×(-8.64) + 1×(-10.53) − 1×(-10.55) − 1×(-8.40) = -0.22 ± 0.06 eV

3 CsBr + NdF3 -> 3 CsF + NdBr3
Formation energies (eV): CsBr -4.15; NdF3 -17.61; CsF -5.76; NdBr3 -8.72.
ΔE = 3×(-5.76) + 1×(-8.72) − 3×(-4.15) − 1×(-17.61) = 4.06 ± 0.07 eV

3 Li2O + 2 ScBr3 -> 6 LiBr + Sc2O3
Formation energies (eV): Li2O -6.229; ScBr3 -7.370; LiBr -3.573; Sc2O3 -19.925.
ΔE = 6×(-3.573) + 1×(-19.925) − 3×(-6.229) − 2×(-7.370) ≈ -7.94 ± 0.3 eV

Al2Te3 + Ga2O3 -> Al2O3 + Ga2Te3
Formation energies (eV): Al2Te3 -2.827; Ga2O3 -11.388; Al2O3 -17.463; Ga2Te3 -2.044.
ΔE = 1×(-17.463) + 1×(-2.044) − 1×(-2.827) − 1×(-11.388) ≈ -5.29 ± 0.3 eV

3 CdO + Sc2S3 -> 3 CdS + Sc2O3
Formation energies (eV): CdO -2.662; Sc2S3 -11.074; CdS -1.602; Sc2O3 -19.925.
ΔE = 3×(-1.602) + 1×(-19.925) − 3×(-2.662) − 1×(-11.074) ≈ -5.67 ± 0.3 eV

Be3N2 + 3 MgCl2 -> 3 BeCl2 + Mg3N2
Formation energies (eV): Be3N2 -6.229; MgCl2 -6.670; BeCl2 -5.191; Mg3N2 -4.535.
ΔE = 3×(-5.191) + 1×(-4.535) − 1×(-6.229) − 3×(-6.670) ≈ 6.13 ± 0.5 eV

2 Be3N2 + 3 HfBr4 -> 6 BeBr2 + Hf3N4
Formation energies (eV): Be3N2 -6.23; HfBr4 -7.34; BeBr2 -3.67; Hf3N4 -12.34.
ΔE = 6×(-3.67) + 1×(-12.34) − 2×(-6.23) − 3×(-7.34) = 0.12 ± 0.9 eV